# Relaxed crystal structures (calculated, ±3 kJ/mol per atom)

Li2Co2S3O12
Space group C2/c (No. 15), 76 atoms in the conventional cell
Cell: a = 12.861 Å, b = 8.530 Å, c = 8.637 Å, β = 116.17 °
Li ×8 at 0.7278 0.4023 0.0481; neighbours 5 O at 1.93–2.40 Å
Co ×8 at 0.8779 0.2505 0.4820; neighbours 6 O at 2.02–2.18 Å
S ×8 at 0.8547 0.6040 0.3216; neighbours 4 O at 1.44–1.51 Å
S ×4 at 0.0000 0.0613 0.2500; neighbours 4 O at 1.45–1.48 Å
O ×8 at 0.5866 0.4625 0.3883; neighbours 1 S at 1.48 Å, 1 Co at 2.08 Å, 1 Li at 2.08 Å
O ×8 at 0.8131 0.6880 0.4300; neighbours 1 S at 1.46 Å, 2 Li at 1.93–1.96 Å
O ×8 at 0.8190 0.4380 0.3071; neighbours 1 S at 1.48 Å, 1 Li at 2.04 Å, 1 Co at 2.10 Å
O ×8 at 0.7955 0.6645 0.1388; neighbours 1 S at 1.51 Å, 2 Co at 2.13–2.18 Å, 1 Li at 2.40 Å
O ×8 at 0.9370 0.1585 0.3181; neighbours 1 S at 1.45 Å, 1 Co at 2.04 Å
O ×8 at 0.9782 0.6210 0.3831; neighbours 1 S at 1.44 Å, 1 Co at 2.02 Å
Volume 212.6 Å³ per formula unit, formation energy -3236 kJ/mol

Li5Co3Sb2O10
Space group P-1 (No. 2), 20 atoms in the conventional cell
Cell: a = 5.121 Å, b = 5.196 Å, c = 7.986 Å, α = 108.28 °, β = 101.97 °, γ = 100.65 °
Li ×1 at 0.0000 0.0000 0.5000; neighbours 6 O at 2.09–2.18 Å
Li ×2 at 0.5022 0.8385 0.6025; neighbours 6 O at 2.03–2.33 Å
Li ×2 at 0.5013 0.6162 0.1973; neighbours 6 O at 2.07–2.31 Å
Co ×1 at 0.5000 0.0000 0.0000; neighbours 6 O at 2.11–2.26 Å
Co ×2 at 0.0040 0.8093 0.0995; neighbours 6 O at 2.09–2.19 Å
Sb ×2 at 0.0088 0.4082 0.3003; neighbours 6 O at 1.95–2.03 Å
O ×2 at 0.2419 0.2192 0.1636; neighbours 1 Sb at 1.97 Å, 3 Co at 2.09–2.26 Å, 2 Li at 2.14–2.19 Å
O ×2 at 0.7654 0.4118 0.0734; neighbours 1 Sb at 1.98 Å, 2 Li at 2.09–2.25 Å, 3 Co at 2.12–2.19 Å
O ×2 at 0.7794 0.5923 0.4568; neighbours 2 Sb at 2.02 Å, 4 Li at 2.09–2.33 Å
O ×2 at 0.2346 0.9677 0.7495; neighbours 1 Sb at 1.98 Å, 3 Li at 2.05–2.19 Å, 2 Co at 2.11–2.13 Å
O ×2 at 0.2427 0.7788 0.3441; neighbours 1 Sb at 1.95 Å, 4 Li at 2.03–2.17 Å, 1 Co at 2.15 Å
Volume 190.1 Å³ per formula unit, formation energy -3392 kJ/mol

Li4Co3Sb5O16
Space group P1 (No. 1), 56 atoms in the conventional cell
Cell: a = 6.085 Å, b = 10.318 Å, c = 10.591 Å, α = 89.77 °, β = 89.57 °, γ = 89.82 °
Li ×1 at 0.9920 0.1013 0.3249; neighbours 4 O at 1.93–2.11 Å
Li ×1 at 0.4869 0.0960 0.8377; neighbours 4 O at 1.95–2.08 Å
Li ×1 at 0.4848 0.0155 0.5067; neighbours 4 O at 1.75–2.11 Å
Li ×1 at 0.9812 0.0170 0.9868; neighbours 4 O at 1.80–2.04 Å
Li ×1 at 0.5028 0.4951 0.5072; neighbours 4 O at 1.95–2.19 Å
Li ×1 at 0.9980 0.4973 0.9965; neighbours 4 O at 1.94–2.08 Å
Li ×1 at 0.4809 0.6300 0.1586; neighbours 3 O at 1.92–2.04 Å
Li ×1 at 0.9829 0.6452 0.6602; neighbours 3 O at 1.89–1.94 Å
Co ×1 at 0.7322 0.7883 0.9153; neighbours 6 O at 2.02–2.22 Å
Co ×1 at 0.5099 0.2822 0.3322; neighbours 6 O at 2.08–2.16 Å
Co ×1 at 0.0093 0.2718 0.8349; neighbours 6 O at 2.01–2.28 Å
Co ×1 at 0.2475 0.7929 0.4085; neighbours 6 O at 2.01–2.26 Å
Co ×1 at 0.7526 0.2824 0.0881; neighbours 6 O at 2.06–2.19 Å
Co ×1 at 0.2576 0.2696 0.5880; neighbours 6 O at 2.01–2.28 Å
Sb ×1 at 0.0230 0.4759 0.3410; neighbours 3 O at 1.96–2.08 Å
Sb ×1 at 0.5192 0.4748 0.8381; neighbours 3 O at 1.95–2.10 Å
Sb ×1 at 0.2600 0.2789 0.0881; neighbours 6 O at 1.95–2.01 Å
Sb ×1 at 0.7629 0.2634 0.5871; neighbours 6 O at 1.93–2.07 Å
Sb ×1 at 0.5125 0.0275 0.1744; neighbours 5 O at 1.99–2.46 Å
Sb ×1 at 0.0144 0.0126 0.6737; neighbours 6 O at 1.94–2.17 Å
Sb ×1 at 0.7561 0.7955 0.4140; neighbours 6 O at 1.90–2.19 Å
Sb ×1 at 0.2417 0.7867 0.9112; neighbours 6 O at 1.92–2.09 Å
Sb ×1 at 0.9923 0.7949 0.1608; neighbours 6 O at 1.92–2.08 Å
Sb ×1 at 0.4991 0.7934 0.6701; neighbours 6 O at 1.91–2.10 Å
O ×1 at 0.7491 0.6996 0.2513; neighbours 2 Sb at 1.99–2.01 Å, 1 Li at 2.04 Å
O ×1 at 0.2492 0.6956 0.7468; neighbours 1 Li at 1.94 Å, 2 Sb at 1.98 Å
O ×1 at 0.9809 0.9037 0.3210; neighbours 2 Sb at 2.02–2.04 Å, 1 Li at 2.04 Å, 1 Co at 2.19 Å
O ×1 at 0.4730 0.8985 0.8271; neighbours 2 Sb at 1.99–2.02 Å, 1 Li at 2.04 Å, 1 Co at 2.16 Å
O ×1 at 0.0018 0.6849 0.9965; neighbours 1 Li at 1.94 Å, 2 Sb at 2.01–2.08 Å, 1 Co at 2.14 Å
O ×1 at 0.5142 0.6928 0.5101; neighbours 2 Sb at 1.99–2.07 Å, 1 Li at 2.04 Å, 1 Co at 2.21 Å
O ×1 at 0.0171 0.1891 0.0073; neighbours 1 Li at 1.80 Å, 1 Sb at 1.95 Å, 2 Co at 2.01–2.06 Å
O ×1 at 0.5177 0.1837 0.5040; neighbours 1 Li at 1.75 Å, 1 Sb at 1.93 Å, 2 Co at 2.01–2.08 Å
O ×1 at 0.2029 0.9011 0.0549; neighbours 1 Li at 1.94 Å, 2 Sb at 1.94–2.02 Å
O ×1 at 0.7446 0.9091 0.5884; neighbours 3 Sb at 2.10–2.19 Å, 1 Li at 2.11 Å
O ×1 at 0.2727 0.3940 0.4264; neighbours 1 Li at 1.95 Å, 1 Sb at 1.96 Å, 2 Co at 2.09–2.14 Å
O ×1 at 0.7693 0.3928 0.9204; neighbours 1 Li at 1.94 Å, 1 Sb at 1.95 Å, 2 Co at 2.11 Å
O ×1 at 0.4905 0.3851 0.1625; neighbours 1 Sb at 1.96 Å, 2 Co at 2.06–2.09 Å
O ×1 at 0.9954 0.3615 0.6643; neighbours 1 Sb at 1.93 Å, 2 Co at 2.02 Å
O ×1 at 0.7258 0.1549 0.2411; neighbours 1 Li at 1.93 Å, 1 Sb at 1.99 Å, 2 Co at 2.09 Å
O ×1 at 0.2221 0.1363 0.7417; neighbours 1 Sb at 1.94 Å, 1 Li at 1.95 Å, 2 Co at 2.14 Å
O ×1 at 0.7711 0.3763 0.4322; neighbours 2 Sb at 2.01–2.08 Å, 1 Co at 2.15 Å, 1 Li at 2.19 Å
O ×1 at 0.2578 0.3849 0.9283; neighbours 2 Sb at 2.01–2.07 Å, 1 Li at 2.08 Å, 1 Co at 2.16 Å
O ×1 at 0.0230 0.3917 0.1639; neighbours 2 Sb at 2.01–2.07 Å, 1 Li at 2.08 Å, 1 Co at 2.16 Å
O ×1 at 0.5297 0.3730 0.6667; neighbours 2 Sb at 2.00–2.10 Å, 1 Li at 2.11 Å, 1 Co at 2.15 Å
O ×1 at 0.9897 0.7013 0.4899; neighbours 1 Li at 1.89 Å, 1 Sb at 1.90 Å, 1 Co at 2.02 Å
O ×1 at 0.4745 0.6865 0.9848; neighbours 1 Sb at 1.92 Å, 1 Li at 1.93 Å, 1 Co at 2.02 Å
O ×1 at 0.2244 0.6999 0.2416; neighbours 1 Sb at 1.92 Å, 1 Li at 1.92 Å, 1 Co at 2.02 Å
O ×1 at 0.7251 0.6938 0.7482; neighbours 1 Li at 1.89 Å, 1 Sb at 1.91 Å, 1 Co at 2.02 Å
O ×1 at 0.2659 0.1654 0.2400; neighbours 2 Sb at 1.99–2.18 Å, 1 Li at 2.00 Å, 1 Co at 2.16 Å
O ×1 at 0.7743 0.1340 0.7359; neighbours 2 Sb at 2.03–2.06 Å, 1 Li at 2.08 Å, 1 Co at 2.28 Å
O ×1 at 0.4902 0.1575 0.0186; neighbours 2 Sb at 2.01–2.13 Å, 1 Li at 2.02 Å, 1 Co at 2.19 Å
O ×1 at 0.9916 0.1311 0.5215; neighbours 2 Sb at 2.02–2.07 Å, 1 Li at 2.11 Å, 1 Co at 2.28 Å
O ×1 at 0.5128 0.9040 0.3734; neighbours 1 Li at 1.83 Å, 2 Sb at 1.90–2.46 Å, 1 Co at 2.01 Å
O ×1 at 0.0013 0.9046 0.8292; neighbours 2 Sb at 1.99–2.09 Å, 1 Li at 2.04 Å, 1 Co at 2.22 Å
O ×1 at 0.7806 0.9003 0.0692; neighbours 1 Li at 1.92 Å, 2 Sb at 1.95–2.37 Å, 1 Co at 2.03 Å
O ×1 at 0.2620 0.9086 0.5893; neighbours 1 Li at 1.95 Å, 2 Sb at 2.05 Å, 1 Co at 2.26 Å
Volume 332.5 Å³ per formula unit, formation energy -4535 kJ/mol

Li4Co3Sb5O16
Space group Cm (No. 8), 56 atoms in the conventional cell
Cell: a = 10.644 Å, b = 6.068 Å, c = 10.302 Å, β = 90.47 °
Li ×2 at 0.3383 0.0000 0.0980; neighbours 4 O at 1.95–2.04 Å
Li ×2 at 0.0112 0.0000 0.0160; neighbours 4 O at 1.77–1.98 Å
Li ×2 at 0.4990 0.5000 0.4962; neighbours 4 O at 1.96–2.12 Å
Li ×2 at 0.1784 0.5000 0.6410; neighbours 3 O at 1.90–1.98 Å
Co ×2 at 0.1748 0.0000 0.7926; neighbours 6 O at 2.03–2.17 Å
Co ×4 at 0.0781 0.7456 0.2760; neighbours 6 O at 2.04–2.22 Å
Sb ×2 at 0.3185 0.0000 0.4757; neighbours 3 O at 1.96–2.08 Å
Sb ×2 at 0.3247 0.5000 0.2707; neighbours 6 O at 1.94–2.03 Å
Sb ×2 at 0.1534 0.5000 0.0189; neighbours 5 O at 1.96–2.18 Å
Sb ×4 at 0.4202 0.2482 0.7925; neighbours 6 O at 1.91–2.04 Å
O ×2 at 0.0006 0.5000 0.6968; neighbours 1 Li at 1.98 Å, 2 Sb at 2.00 Å
O ×2 at 0.3507 0.0000 0.9012; neighbours 2 Sb at 2.02 Å, 1 Li at 2.03 Å, 1 Co at 2.17 Å
O ×2 at 0.4964 0.5000 0.6883; neighbours 1 Li at 1.98 Å, 2 Sb at 2.04 Å, 1 Co at 2.17 Å
O ×2 at 0.4870 0.5000 0.1863; neighbours 1 Li at 1.77 Å, 1 Sb at 1.94 Å, 2 Co at 2.04 Å
O ×2 at 0.3593 0.5000 0.9042; neighbours 1 Li at 1.98 Å, 2 Sb at 2.02 Å
O ×2 at 0.1522 0.0000 0.3928; neighbours 1 Li at 1.96 Å, 1 Sb at 1.96 Å, 2 Co at 2.11 Å
O ×2 at 0.1713 0.5000 0.3723; neighbours 1 Sb at 1.95 Å, 2 Co at 2.04 Å
O ×2 at 0.0161 0.5000 0.1444; neighbours 1 Li at 1.95 Å, 1 Sb at 1.96 Å, 2 Co at 2.12 Å
O ×4 at 0.4030 0.2637 0.3814; neighbours 2 Sb at 2.01–2.08 Å, 1 Li at 2.12 Å, 1 Co at 2.17 Å
O ×4 at 0.2655 0.2429 0.6963; neighbours 1 Li at 1.90 Å, 1 Sb at 1.91 Å, 1 Co at 2.03 Å
O ×4 at 0.2438 0.7201 0.1475; neighbours 2 Sb at 2.03–2.11 Å, 1 Li at 2.04 Å, 1 Co at 2.22 Å
O ×4 at 0.0736 0.7681 0.9046; neighbours 1 Li at 1.94 Å, 2 Sb at 2.00–2.18 Å, 1 Co at 2.12 Å
Volume 332.7 Å³ per formula unit, formation energy -4502 kJ/mol

---

# Relaxed crystal structures (±0.03 eV/atom)

### Li2Co3SbO8
Space group P6_3mc (No. 186), 28 atoms in the conventional cell
Cell: a = 5.670 Å, c = 9.240 Å
Li ×2 at 0.6667 0.3333 0.4009
Li ×2 at 0.0000 0.0000 0.4947
Co ×6 at 0.8302 0.6604 0.7148
Sb ×2 at 0.6667 0.3333 0.9899
O ×6 at 0.8382 0.6765 0.0981
O ×6 at 0.5170 0.4830 0.8368
O ×2 at 0.6667 0.3333 0.6113
O ×2 at 0.0000 0.0000 0.8081
Volume 128.6 Å³ per formula unit, formation energy -1.676 eV/atom
Same arrangement of atoms: Li2Co3NiO8, Li2Co3FeO8, Li2Cr3VO8, Li2Cr3NbO8

---

### LiCo5SbO8
Space group R-3m (No. 166), 45 atoms in the conventional cell
Cell: a = 5.865 Å, c = 15.717 Å
Li ×3 at 0.6667 0.3333 0.3333
Co ×6 at 0.6667 0.3333 0.1801
Co ×9 at 0.1667 0.8333 0.3333
Sb ×3 at 0.0000 0.0000 0.5000
O ×18 at 0.4918 0.5082 0.2431
O ×6 at 0.3333 0.6667 0.3946
Volume 156.0 Å³ per formula unit, formation energy -1.414 eV/atom

---

### Li3Co3SbO8
Space group C2 (No. 5), 30 atoms in the conventional cell
Cell: a = 9.992 Å, b = 5.877 Å, c = 5.868 Å, β = 124.50 °
Li ×4 at 0.2490 0.7490 0.4999
Li ×2 at 0.0000 0.0008 0.5000
Co ×4 at 0.2500 0.2501 0.9999
Co ×2 at 0.0000 0.5000 0.0000
Sb ×2 at 0.0000 0.0001 0.0000
O ×4 at 0.9867 0.2354 0.2226
O ×4 at 0.2473 0.5000 0.2152
O ×4 at 0.9868 0.7648 0.2226
O ×4 at 0.7416 0.5002 0.2157
Volume 142.0 Å³ per formula unit, formation energy -1.658 eV/atom

---

### Li4Co3Sb5O16
Space group Pm (No. 6), 56 atoms in the conventional cell
Cell: a = 10.309 Å, b = 6.072 Å, c = 10.636 Å, β = 90.21 °
Li ×1 at 0.9089 0.5000 0.8456
Li ×1 at 0.8947 0.0000 0.3393
Li ×1 at 0.9783 0.5000 0.5327
Li ×1 at 0.9883 0.0000 0.9932
Li ×1 at 0.5025 0.5000 0.5004
Li ×1 at 0.5068 0.0000 0.9945
Li ×1 at 0.3650 0.0000 0.6765
Li ×1 at 0.3438 0.5000 0.1782
Co ×1 at 0.2006 0.0000 0.1688
Co ×2 at 0.7276 0.2448 0.5779
Co ×1 at 0.2128 0.5000 0.6755
Co ×2 at 0.7229 0.7453 0.0799
Sb ×1 at 0.5290 0.5000 0.8187
Sb ×1 at 0.5232 0.0000 0.3159
Sb ×1 at 0.7363 0.0000 0.8267
Sb ×1 at 0.7249 0.5000 0.3245
Sb ×1 at 0.9874 0.0000 0.6613
Sb ×1 at 0.9782 0.5000 0.1575
Sb ×2 at 0.2128 0.7471 0.9131
Sb ×2 at 0.2002 0.2468 0.4240
O ×1 at 0.3072 0.5000 0.9957
O ×1 at 0.3001 0.0000 0.5016
O ×1 at 0.1045 0.5000 0.8409
O ×1 at 0.0908 0.0000 0.3559
O ×1 at 0.3159 0.0000 0.9858
O ×1 at 0.3065 0.5000 0.5009
O ×1 at 0.8170 0.0000 0.9901
O ×1 at 0.8111 0.5000 0.4885
O ×1 at 0.0968 0.0000 0.8262
O ×1 at 0.0860 0.5000 0.3885
O ×1 at 0.6105 0.5000 0.6529
O ×1 at 0.6061 0.0000 0.1509
O ×1 at 0.6367 0.0000 0.6718
O ×1 at 0.6212 0.5000 0.1715
O ×1 at 0.8628 0.0000 0.5230
O ×1 at 0.8519 0.5000 0.0178
O ×2 at 0.6248 0.7643 0.9000
O ×2 at 0.6147 0.2613 0.4050
O ×2 at 0.3121 0.7427 0.7618
O ×2 at 0.2884 0.2468 0.2669
O ×2 at 0.8666 0.2159 0.7473
O ×2 at 0.8430 0.7223 0.2470
O ×2 at 0.0924 0.2477 0.5879
O ×2 at 0.0994 0.7822 0.0535
Volume 332.9 Å³ per formula unit, formation energy -1.685 eV/atom

---

### LiCo5SbO8
Space group C2/m (No. 12), 30 atoms in the conventional cell
Cell: a = 10.525 Å, b = 5.823 Å, c = 6.275 Å, β = 124.70 °
Li ×2 at 0.5000 0.0000 0.0000
Co ×4 at 0.8371 0.5000 0.5684
Co ×4 at 0.2500 0.7500 0.0000
Co ×2 at 0.5000 0.5000 0.5000
Sb ×2 at 0.0000 0.0000 0.0000
O ×8 at 0.9972 0.2409 0.7710
O ×4 at 0.2264 0.0000 0.1991
O ×4 at 0.2371 0.0000 0.7524
Volume 158.1 Å³ per formula unit, formation energy -1.402 eV/atom

---

### LiCo5SbO8
Space group Cm (No. 8), 30 atoms in the conventional cell
Cell: a = 10.723 Å, b = 6.034 Å, c = 6.026 Å, β = 123.39 °
Li ×2 at 0.1567 0.5000 0.8464
Co ×2 at 0.1206 0.0000 0.8852
Co ×4 at 0.7505 0.7564 0.5088
Co ×2 at 0.9429 0.5000 0.4315
Co ×2 at 0.9063 0.0000 0.1433
Sb ×2 at 0.9948 0.5000 0.0048
O ×4 at 0.9986 0.2836 0.7540
O ×2 at 0.7741 0.5000 0.7811
O ×2 at 0.2314 0.0000 0.2725
O ×2 at 0.7822 0.0000 0.7540
O ×2 at 0.2231 0.5000 0.2159
O ×4 at 0.0091 0.2817 0.2625
Volume 162.8 Å³ per formula unit, formation energy -1.353 eV/atom